Polymorphs of LiZnBO3 (calculated, ±0.9 kcal/mol)

1) C2/c, 57.6 Å³ per formula unit, relative energy 0.0 kcal/mol
   Li: 4 O at 1.89–2.04 Å
   Zn: 4 O at 1.93–2.13 Å
   B: 3 O at 1.37–1.39 Å
   O: 1 B at 1.37–1.39 Å, 1 to 2 Li at 1.89–2.04 Å, 1 to 2 Zn at 1.93–2.13 Å

2) P-1, 67.8 Å³ per formula unit, relative energy 151.0 kcal/mol
   Li: 5 to 6 O at 1.97–2.18 Å
   Zn: 2 to 3 O at 1.91–2.25 Å
   B: 2 O at 1.34–1.41 Å
   O: 0 to 1 B at 1.34–1.41 Å, 0 to 2 Zn at 1.91–2.25 Å, 1 to 2 Li at 1.97–2.18 Å, 0 to 1 O at 1.48–1.50 Å

3) Cc, 58.3 Å³ per formula unit, relative energy 2.1 kcal/mol
   Li: 4 O at 1.86–2.14 Å
   Zn: 4 O at 1.90–2.03 Å
   B: 3 O at 1.35–1.41 Å
   O: 1 B at 1.35–1.41 Å, 1 to 2 Li at 1.86–2.14 Å, 1 to 2 Zn at 1.90–2.03 Å

4) P1, 59.6 Å³ per formula unit, relative energy 6.4 kcal/mol
   Li: 4 O at 1.86–2.11 Å
   Zn: 4 O at 1.91–2.32 Å
   B: 3 O at 1.37–1.39 Å
   O: 1 B at 1.37–1.39 Å, 1 to 2 Zn at 1.91–2.32 Å, 0 to 2 Li at 1.86–2.11 Å


Polymorphs of LiZn2B5H20 (±7 meV/atom)

A) P2_1/c, 277.3 Å³ per formula unit, relative energy 0 meV/atom; a = 8.953 Å, b = 15.525 Å, c = 8.551 Å, β = 111.1 °
   Li: 8 H at 2.02–2.11 Å, 4 B at 2.38–2.42 Å
   Zn: 6 H at 1.79–1.97 Å, 3 B at 2.16–2.25 Å
   B: 4 H at 1.20–1.26 Å, 1 to 2 Zn at 2.16–2.25 Å, 0 to 1 Li at 2.38–2.42 Å
   H: 1 B at 1.20–1.26 Å, 0 to 1 Zn at 1.79–1.97 Å, 0 to 1 Li at 2.02–2.11 Å
B) P-1, 282.9 Å³ per formula unit, relative energy 0 meV/atom; a = 8.545 Å, b = 9.733 Å, c = 15.140 Å, α = 89.8 °, β = 90.0 °, γ = 64.0 °
   Li: 8 H at 2.00–2.09 Å, 4 B at 2.38–2.41 Å
   Zn: 6 H at 1.81–1.94 Å, 3 B at 2.16–2.26 Å
   B: 4 H at 1.20–1.26 Å, 1 to 2 Zn at 2.16–2.26 Å, 0 to 1 Li at 2.38–2.41 Å
   H: 1 B at 1.20–1.26 Å, 0 to 1 Li at 2.00–2.09 Å, 0 to 1 Zn at 1.81–1.94 Å


Polymorphs of Zn3B (±0.6 kcal/mol)

a) I4/mmm, 50.8 Å³ per formula unit, relative energy 1.3 kcal/mol; a = 3.692 Å, c = 7.460 Å
   Zn (0.000, 0.500, 0.750): 8 Zn at 2.61 Å
   Zn (0.500, 0.500, 0.000): 8 Zn at 2.62 Å
   B (0.500, 0.500, 0.500): no near neighbours
b) Pm-3m, 50.5 Å³ per formula unit, relative energy 0.0 kcal/mol; a = 3.696 Å
   Zn (0.000, 0.500, 0.500): 8 Zn at 2.61 Å
   B (0.000, 0.000, 0.000): no near neighbours